## Crystal structures (computed, ±0.05 eV/atom)

Al2P2NO8
Space group C2/c (No. 15), 104 atoms in the conventional cell
Cell: a = 12.631 Å, b = 12.882 Å, c = 9.073 Å, β = 98.87 °
Al ×8; neighbours 4 O at 1.73–1.74 Å
Al ×8; neighbours 4 O at 1.73–1.75 Å
P ×8; neighbours 4 O at 1.52 Å
P ×8; neighbours 4 O at 1.52 Å
N ×8
O ×8; neighbours 1 P at 1.52 Å, 1 Al at 1.74 Å
O ×8; neighbours 1 P at 1.53 Å, 1 Al at 1.73 Å
O ×8; neighbours 1 P at 1.52 Å, 1 Al at 1.73 Å
O ×8; neighbours 1 P at 1.52 Å, 1 Al at 1.75 Å
O ×8; neighbours 1 P at 1.53 Å, 1 Al at 1.74 Å
O ×8; neighbours 1 P at 1.52 Å, 1 Al at 1.74 Å
O ×8; neighbours 1 P at 1.52 Å, 1 Al at 1.74 Å
O ×8; neighbours 1 P at 1.52 Å, 1 Al at 1.73 Å
Volume 182.3 Å³ per formula unit, formation energy -2.390 eV/atom

PbFe2H2As2O10
Space group C2/m (No. 12), 34 atoms in the conventional cell
Cell: a = 9.043 Å, b = 6.172 Å, c = 7.581 Å, β = 113.91 °
Fe ×4; neighbours 6 O at 1.94–2.08 Å
As ×4; neighbours 4 O at 1.65–1.73 Å
H ×4; neighbours 1 O at 0.98 Å
Pb ×2; neighbours 8 O at 2.57–3.03 Å
O ×4; neighbours 1 As at 1.73 Å, 2 Fe at 2.08 Å, 1 Pb at 3.03 Å
O ×4; neighbours 1 H at 0.98 Å, 2 Fe at 1.94 Å
O ×8; neighbours 1 As at 1.69 Å, 1 Fe at 2.02 Å, 1 Pb at 2.57 Å
O ×4; neighbours 1 As at 1.65 Å, 1 Pb at 2.59 Å
Volume 193.4 Å³ per formula unit, formation energy -1.482 eV/atom

AlInN2
Space group Pbca (No. 61), 64 atoms in the conventional cell
Cell: a = 5.420 Å, b = 10.855 Å, c = 13.874 Å
Al ×8; neighbours 4 N at 1.87–1.91 Å
Al ×8; neighbours 4 N at 1.87–1.92 Å
In ×8; neighbours 4 N at 2.10–2.24 Å, 1 In at 2.87 Å
In ×8; neighbours 4 N at 2.12–2.36 Å, 1 In at 2.87 Å
N ×8; neighbours 2 Al at 1.87–1.88 Å, 2 In at 2.11–2.36 Å
N ×8; neighbours 2 Al at 1.87–1.89 Å, 2 In at 2.14–2.23 Å
N ×8; neighbours 2 Al at 1.88 Å, 2 In at 2.10–2.24 Å
N ×8; neighbours 2 Al at 1.91 Å, 2 In at 2.12–2.17 Å
Volume 51.0 Å³ per formula unit, formation energy -0.663 eV/atom

CsSbS2O8
Space group P2_12_12_1 (No. 19), 48 atoms in the conventional cell
Cell: a = 5.220 Å, b = 9.561 Å, c = 14.623 Å
Cs ×4; neighbours 14 O at 3.04–3.88 Å
Sb ×4; neighbours 4 O at 2.04–2.25 Å
S ×4; neighbours 4 O at 1.44–1.55 Å
S ×4; neighbours 4 O at 1.44–1.54 Å
O ×4; neighbours 1 S at 1.44 Å, 2 Cs at 3.05–3.08 Å
O ×4; neighbours 1 S at 1.45 Å, 1 Cs at 3.32 Å
O ×4; neighbours 1 S at 1.49 Å, 1 Sb at 2.22 Å, 2 Cs at 3.39–3.45 Å
O ×4; neighbours 1 S at 1.55 Å, 1 Sb at 2.06 Å, 2 Cs at 3.21–3.41 Å
O ×4; neighbours 1 S at 1.44 Å, 2 Cs at 3.25–3.50 Å
O ×4; neighbours 1 S at 1.44 Å, 2 Cs at 3.04–3.10 Å
O ×4; neighbours 1 S at 1.50 Å, 1 Sb at 2.25 Å, 1 Cs at 3.88 Å
O ×4; neighbours 1 S at 1.54 Å, 1 Sb at 2.04 Å, 2 Cs at 3.36–3.47 Å
Volume 182.4 Å³ per formula unit, formation energy -1.721 eV/atom

Sm4Fe33TiN4
Space group P1 (No. 1), 42 atoms in the conventional cell
Cell: a = 6.495 Å, b = 6.555 Å, c = 12.991 Å, α = 83.65 °, β = 83.00 °, γ = 83.66 °
Sm ×1; neighbours 2 N at 2.48 Å, 19 Fe at 3.06–3.35 Å
Sm ×1; neighbours 2 N at 2.47 Å, 19 Fe at 3.08–3.35 Å
Sm ×1; neighbours 2 N at 2.48 Å, 19 Fe at 3.08–3.35 Å
Sm ×1; neighbours 2 N at 2.48 Å, 18 Fe at 3.08–3.40 Å, 1 Ti at 3.17 Å
Ti ×1; neighbours 13 Fe at 2.40–2.81 Å, 1 Sm at 3.17 Å
Fe ×1; neighbours 1 N at 1.90 Å, 10 Fe at 2.44–2.73 Å, 2 Sm at 3.10–3.13 Å
Fe ×1; neighbours 1 N at 1.89 Å, 9 Fe at 2.42–2.74 Å, 1 Ti at 2.75 Å, 2 Sm at 3.11–3.14 Å
Fe ×1; neighbours 1 N at 1.89 Å, 10 Fe at 2.44–2.73 Å, 2 Sm at 3.11–3.14 Å
Fe ×1; neighbours 1 N at 1.90 Å, 9 Fe at 2.44–2.76 Å, 1 Ti at 2.75 Å, 2 Sm at 3.10–3.13 Å
Fe ×1; neighbours 9 Fe at 2.46–2.80 Å, 1 Ti at 2.80 Å, 2 Sm at 3.11 Å
Fe ×1; neighbours 10 Fe at 2.45–2.79 Å, 2 Sm at 3.12 Å
Fe ×1; neighbours 1 N at 1.90 Å, 9 Fe at 2.43–2.74 Å, 1 Ti at 2.75 Å, 2 Sm at 3.10–3.12 Å
Fe ×1; neighbours 1 N at 1.89 Å, 10 Fe at 2.44–2.73 Å, 2 Sm at 3.11–3.14 Å
Fe ×1; neighbours 10 Fe at 2.46–2.77 Å, 2 Sm at 3.12 Å
Fe ×1; neighbours 9 Fe at 2.45–2.83 Å, 1 Ti at 2.81 Å, 2 Sm at 3.11 Å
Fe ×1; neighbours 1 N at 1.90 Å, 10 Fe at 2.44–2.73 Å, 2 Sm at 3.10–3.14 Å
Fe ×1; neighbours 1 N at 1.88 Å, 9 Fe at 2.43–2.74 Å, 1 Ti at 2.75 Å, 2 Sm at 3.11–3.14 Å
Fe ×1; neighbours 1 N at 1.93 Å, 8 Fe at 2.51–2.69 Å, 1 Ti at 2.68 Å, 3 Sm at 3.11–3.32 Å
Fe ×1; neighbours 1 N at 1.93 Å, 9 Fe at 2.48–2.72 Å, 3 Sm at 3.12–3.29 Å
Fe ×1; neighbours 1 N at 1.93 Å, 9 Fe at 2.48–2.73 Å, 3 Sm at 3.12–3.33 Å
Fe ×1; neighbours 1 N at 1.92 Å, 8 Fe at 2.51–2.69 Å, 1 Ti at 2.68 Å, 3 Sm at 3.11–3.28 Å
Fe ×1; neighbours 9 Fe at 2.47–2.68 Å, 3 Sm at 3.15–3.35 Å
Fe ×1; neighbours 8 Fe at 2.49–2.64 Å, 1 Ti at 2.72 Å, 3 Sm at 3.14–3.28 Å
Fe ×1; neighbours 1 N at 1.93 Å, 9 Fe at 2.49–2.72 Å, 3 Sm at 3.12–3.32 Å
Fe ×1; neighbours 1 N at 1.92 Å, 9 Fe at 2.47–2.73 Å, 3 Sm at 3.08–3.34 Å
Fe ×1; neighbours 1 N at 1.93 Å, 9 Fe at 2.48–2.72 Å, 3 Sm at 3.11–3.33 Å
Fe ×1; neighbours 1 N at 1.93 Å, 9 Fe at 2.47–2.72 Å, 3 Sm at 3.08–3.33 Å
Fe ×1; neighbours 9 Fe at 2.47–2.68 Å, 3 Sm at 3.15–3.35 Å
Fe ×1; neighbours 9 Fe at 2.47–2.69 Å, 3 Sm at 3.12–3.35 Å
Fe ×1; neighbours 10 Fe at 2.43–2.64 Å, 2 Sm at 3.33 Å
Fe ×1; neighbours 9 Fe at 2.44–2.63 Å, 1 Ti at 2.68 Å, 2 Sm at 3.32–3.40 Å
Fe ×1; neighbours 9 Fe at 2.42–2.62 Å, 1 Ti at 2.68 Å, 2 Sm at 3.32–3.40 Å
Fe ×1; neighbours 10 Fe at 2.44–2.64 Å, 2 Sm at 3.33 Å
Fe ×1; neighbours 10 Fe at 2.45–2.68 Å, 2 Sm at 3.31 Å
Fe ×1; neighbours 9 Fe at 2.43–2.65 Å, 1 Ti at 2.71 Å, 2 Sm at 3.30–3.38 Å
Fe ×1; neighbours 1 Ti at 2.40 Å, 12 Fe at 2.62–2.83 Å, 1 Sm at 3.06 Å
Fe ×1; neighbours 13 Fe at 2.39–2.79 Å, 1 Sm at 3.08 Å
Fe ×1; neighbours 13 Fe at 2.39–2.78 Å, 1 Sm at 3.08 Å
N ×1; neighbours 4 Fe at 1.90–1.93 Å, 2 Sm at 2.47 Å
N ×1; neighbours 4 Fe at 1.88–1.93 Å, 2 Sm at 2.49 Å
N ×1; neighbours 4 Fe at 1.89–1.93 Å, 2 Sm at 2.48 Å
N ×1; neighbours 4 Fe at 1.89–1.93 Å, 2 Sm at 2.48 Å
Volume 543.0 Å³ per formula unit, formation energy -0.153 eV/atom

Na6Y4In4Si3S9O48
Space group P1 (No. 1), 222 atoms in the conventional cell
Cell: a = 8.808 Å, b = 15.174 Å, c = 22.279 Å, α = 90.23 °, β = 90.20 °, γ = 90.69 °
Na: neighbours 5 to 9 O at 2.09–3.05 Å
Y: neighbours 6 to 8 O at 2.02–3.04 Å
In: neighbours 6 to 7 O at 1.97–2.78 Å
Si: neighbours 4 O at 1.58–1.68 Å
S: neighbours 4 O at 1.44–1.52 Å
O: neighbours 0 to 1 Si at 1.58–1.68 Å, 0 to 2 Na at 2.09–3.05 Å, 0 to 2 Y at 2.02–3.04 Å, 0 to 1 S at 1.44–1.52 Å, 0 to 2 In at 1.97–2.78 Å
Volume 992.4 Å³ per formula unit, formation energy -2.292 eV/atom

Ti6Ni16Ge7
Space group Fm-3m (No. 225), 116 atoms in the conventional cell
Cell: a = 11.334 Å
Ti ×24; neighbours 8 Ni at 2.69–2.79 Å, 5 Ge at 2.89–3.39 Å, 4 Ti at 3.23 Å
Ni ×32; neighbours 4 Ge at 2.32–2.50 Å, 6 Ni at 2.56–2.68 Å, 3 Ti at 2.79 Å
Ni ×32; neighbours 3 Ge at 2.31 Å, 6 Ni at 2.56–2.70 Å, 3 Ti at 2.69 Å
Ge ×24; neighbours 8 Ni at 2.31–2.50 Å, 4 Ti at 2.89 Å
Ge ×4; neighbours 8 Ni at 2.32 Å, 6 Ti at 3.39 Å
Volume 364.0 Å³ per formula unit, formation energy -0.539 eV/atom

Na3B6BrO10
Space group Pnma (No. 62), 80 atoms in the conventional cell
Cell: a = 12.755 Å, b = 9.865 Å, c = 7.436 Å
Na ×4; neighbours 4 O at 2.35–2.54 Å, 2 Br at 2.96 Å
Na ×4; neighbours 5 O at 2.39–2.64 Å, 2 Br at 3.05–3.71 Å
Na ×4; neighbours 6 O at 2.31–2.82 Å, 2 Br at 3.30 Å
B ×8; neighbours 3 O at 1.36 Å
B ×8; neighbours 4 O at 1.44–1.50 Å
B ×4; neighbours 4 O at 1.46–1.51 Å
B ×4; neighbours 3 O at 1.36 Å
Br ×4; neighbours 6 Na at 2.96–3.71 Å
O ×4; neighbours 2 B at 1.36–1.46 Å, 1 Na at 2.64 Å
O ×4; neighbours 3 B at 1.50 Å
O ×8; neighbours 2 B at 1.37–1.45 Å, 2 Na at 2.54–2.58 Å
O ×8; neighbours 2 B at 1.36–1.44 Å, 2 Na at 2.39–2.82 Å
O ×8; neighbours 2 B at 1.36–1.46 Å, 1 Na at 2.47 Å
O ×8; neighbours 2 B at 1.37–1.46 Å, 2 Na at 2.31–2.35 Å
Volume 233.9 Å³ per formula unit, formation energy -2.607 eV/atom

---

## J2AlNO3 (I4mm), J = Ce, Pr, Nd, Sm and Eu (±0.03 eV per atom)

compound,a (Å),c (Å),J–N distance (Å),formation energy (eV per formula unit)
Ce2AlNO3,3.714,12.550,2.35,-21.91
Pr2AlNO3,3.701,12.469,2.33,-21.81
Nd2AlNO3,3.685,12.396,2.31,-21.89
Sm2AlNO3,3.653,12.280,2.29,-21.86
Eu2AlNO3,3.645,12.237,2.28,-20.12

---

## AlNF4 polymorphs (±0.9 kcal/mol)

1) P-1, 77.7 Å³ per formula unit, relative energy 0.0 kcal/mol; a = 4.857 Å, b = 5.030 Å, c = 6.610 Å, α = 92.0 °, β = 105.6 °, γ = 90.2 °
   Al: 6 F at 1.69–2.08 Å
   N: 1 N at 1.22 Å, 1 F at 1.42 Å
   F: 1 to 2 Al at 1.69–2.08 Å, 0 to 1 N at 1.42 Å

2) Cm, 82.2 Å³ per formula unit, relative energy 40.0 kcal/mol; a = 4.899 Å, b = 4.916 Å, c = 6.995 Å, β = 102.5 °
   Al: 5 F at 1.64–1.79 Å
   N: 1 F at 1.34 Å
   F: 0 to 2 Al at 1.64–1.79 Å, 0 to 1 N at 1.34 Å

3) P1, 87.0 Å³ per formula unit, relative energy 7.1 kcal/mol; a = 9.469 Å, b = 10.062 Å, c = 10.607 Å, α = 62.8 °, β = 81.5 °, γ = 75.7 °
   Al: 5 to 6 F at 1.63–1.88 Å
   N: 0 to 2 F at 1.23–1.38 Å, 0 to 1 N at 1.10–1.23 Å
   F: 0 to 2 Al at 1.63–1.88 Å, 0 to 1 N at 1.23–1.38 Å

---

## Solid-state reactions, energies at 0 K

4 AlN + 3 HfS2 ⟶ 2 Al2S3 + Hf3N4   3.48 ± 0.6 eV
3 LiBr + NdCl3 ⟶ 3 LiCl + NdBr3   0.00 ± 0.07 eV
3 BeI2 + Ga2Se3 ⟶ 3 BeSe + 2 GaI3   -0.74 ± 0.4 eV
3 BaTe + 2 NdI3 ⟶ 3 BaI2 + Nd2Te3   -2.67 ± 0.4 eV
2 KF + ZnO ⟶ K2O + ZnF2   3.79 ± 0.1 eV
6 AgF + Ga2O3 ⟶ 3 Ag2O + 2 GaF3   -0.53 ± 0.3 eV
3 ZnF2 + Nd2S3 ⟶ 3 ZnS + 2 NdF3   -5.37 ± 0.3 eV
3 CdCl2 + Sc2Te3 ⟶ 3 CdTe + 2 ScCl3   -3.48 ± 0.4 eV
2 Rb2S + HfF4 ⟶ 4 RbF + HfS2   -1.06 ± 0.3 eV
2 NaBr + Rb2Se ⟶ Na2Se + 2 RbBr   -0.75 ± 0.2 eV

---

## Lowest-energy products of mixtures of solids, 0 K

AlN + AcN: no products of lower energy found

Pr2O3 + Pm2O3: no products of lower energy found

Ca3N2 + 2 Tm = 3 Ca + 2 TmN
Formation energies (eV): Ca3N2 -4.22; Tm 0.00; Ca 0.00; TmN -3.93.
ΔE = 3×(0.00) + 2×(-3.93) − 1×(-4.22) − 2×(0.00) = -3.64 ± 0.6 eV

CaF2 + HfF4: no products of lower energy found

As2O5 + Ce2O3 = 2 CeAsO4
Formation energies (eV): As2O5 -9.46; Ce2O3 -18.76; CeAsO4 -16.31.
ΔE = 2×(-16.31) − 1×(-9.46) − 1×(-18.76) = -4.40 ± 0.2 eV

LaCl3 + 2 RbCl = Rb2LaCl5
Formation energies (eV): LaCl3 -11.15; RbCl -4.52; Rb2LaCl5 -20.55.
ΔE = 1×(-20.55) − 1×(-11.15) − 2×(-4.52) = -0.36 ± 0.06 eV

4 K2O + 8 PdO = Pd + 3 K2PdO2 + 2 KPd2O3
Formation energies (eV): K2O -3.628; PdO -1.170; Pd 0.000; K2PdO2 -6.064; KPd2O3 -5.439.
ΔE = 1×(0.000) + 3×(-6.064) + 2×(-5.439) − 4×(-3.628) − 8×(-1.170) ≈ -5.20 ± 0.6 eV

Ac2O3 + WO3: no products of lower energy found

3 HgF2 + 2 Sm = 3 Hg + 2 SmF3
Formation energies (eV): HgF2 -4.62; Sm 0.00; Hg 0.00; SmF3 -17.54.
ΔE = 3×(0.00) + 2×(-17.54) − 3×(-4.62) − 2×(0.00) = -21.22 ± 0.2 eV

Ho2O3 + Sb2O5 = 2 HoSbO4
Formation energies (eV): Ho2O3 -19.57; Sb2O5 -10.55; HoSbO4 -16.30.
ΔE = 2×(-16.30) − 1×(-19.57) − 1×(-10.55) = -2.48 ± 0.2 eV

---

## AlN3O18 polymorphs (±14 kJ/mol)

a) P1, 326.0 Å³ per formula unit, relative energy 0.0 kJ/mol; a = 10.051 Å, b = 10.600 Å, c = 12.420 Å, α = 99.2 °, β = 90.2 °, γ = 93.3 °
   Al: 5 to 7 O at 1.75–2.18 Å
   N: 2 to 3 O at 1.15–1.45 Å
   O: 0 to 1 N at 1.15–1.45 Å, 0 to 2 O at 1.21–1.42 Å, 0 to 1 Al at 1.75–2.18 Å
b) P-1, 322.3 Å³ per formula unit, relative energy 156.4 kJ/mol; a = 6.845 Å, b = 10.447 Å, c = 18.123 Å, α = 84.2 °, β = 88.6 °, γ = 89.8 °
   Al: 4 O at 1.72–1.87 Å
   N: 3 O at 1.18–1.51 Å
   O: 0 to 2 N at 1.18–1.51 Å, 0 to 1 O at 1.21–1.31 Å, 0 to 1 Al at 1.72–1.87 Å